# Relaxed crystal structures (computed, ±1.2 kcal/mol per atom)

C9H30Cl9N3Sb2
Space group Pc (No. 7), 106 atoms in the conventional cell
Cell: a = 9.780 Å, b = 9.093 Å, c = 14.962 Å, β = 90.08 °
Sb ×2 at 0.9971 0.7988 0.5007; neighbours 4 Cl at 2.40–2.82 Å
Sb ×2 at 0.6933 0.7093 0.8289; neighbours 4 Cl at 2.41–2.82 Å
H ×2 at 0.0541 0.6727 0.7778; neighbours 1 N at 1.03 Å
H ×2 at 0.6340 0.8826 0.4428; neighbours 1 N at 1.03 Å
H ×2 at 0.8215 0.6009 0.2225; neighbours 1 N at 1.03 Å
H ×2 at 0.2330 0.5045 0.7427; neighbours 1 C at 1.09 Å
H ×2 at 0.3054 0.5393 0.8499; neighbours 1 C at 1.09 Å
H ×2 at 0.1423 0.4516 0.8417; neighbours 1 C at 1.09 Å
H ×2 at 0.2524 0.7552 0.7027; neighbours 1 C at 1.09 Å
H ×2 at 0.1764 0.8941 0.7701; neighbours 1 C at 1.09 Å
H ×2 at 0.3254 0.7992 0.8088; neighbours 1 C at 1.09 Å
H ×2 at 0.0559 0.8264 0.9051; neighbours 1 C at 1.09 Å
H ×2 at 0.0446 0.6364 0.9356; neighbours 1 C at 1.09 Å
H ×2 at 0.2040 0.7314 0.9445; neighbours 1 C at 1.09 Å
H ×2 at 0.4287 0.0198 0.4451; neighbours 1 C at 1.09 Å
H ×2 at 0.3588 0.8868 0.5202; neighbours 1 C at 1.09 Å
H ×2 at 0.5016 0.9968 0.5532; neighbours 1 C at 1.09 Å
H ×2 at 0.5612 0.6728 0.3594; neighbours 1 C at 1.09 Å
H ×2 at 0.3945 0.6951 0.4062; neighbours 1 C at 1.09 Å
H ×2 at 0.4617 0.8323 0.3332; neighbours 1 C at 1.09 Å
H ×2 at 0.6544 0.6418 0.5040; neighbours 1 C at 1.09 Å
H ×2 at 0.6332 0.7807 0.5875; neighbours 1 C at 1.09 Å
H ×2 at 0.4921 0.6678 0.5561; neighbours 1 C at 1.09 Å
H ×2 at 0.0272 0.5556 0.1463; neighbours 1 C at 1.09 Å
H ×2 at 0.0307 0.7443 0.1135; neighbours 1 C at 1.09 Å
H ×2 at 0.0454 0.6978 0.2286; neighbours 1 C at 1.08 Å
H ×2 at 0.6941 0.8205 0.2129; neighbours 1 C at 1.09 Å
H ×2 at 0.8531 0.8468 0.2688; neighbours 1 C at 1.09 Å
H ×2 at 0.8333 0.9035 0.1551; neighbours 1 C at 1.09 Å
H ×2 at 0.8159 0.5275 0.0685; neighbours 1 C at 1.09 Å
H ×2 at 0.6725 0.6388 0.0969; neighbours 1 C at 1.08 Å
H ×2 at 0.8130 0.7184 0.0392; neighbours 1 C at 1.09 Å
C ×2 at 0.2108 0.5317 0.8119; neighbours 3 H at 1.09 Å, 1 N at 1.48 Å
C ×2 at 0.2312 0.7903 0.7707; neighbours 3 H at 1.09 Å, 1 N at 1.48 Å
C ×2 at 0.1091 0.7215 0.9070; neighbours 3 H at 1.09 Å, 1 N at 1.48 Å
C ×2 at 0.4514 0.9414 0.4978; neighbours 3 H at 1.09 Å, 1 N at 1.48 Å
C ×2 at 0.4866 0.7513 0.3841; neighbours 3 H at 1.09 Å, 1 N at 1.48 Å
C ×2 at 0.5847 0.7217 0.5329; neighbours 3 H at 1.09 Å, 1 N at 1.48 Å
C ×2 at 0.9999 0.6671 0.1651; neighbours 3 H at 1.08 Å, 1 N at 1.48 Å
C ×2 at 0.8044 0.8226 0.2052; neighbours 3 H at 1.09 Å, 1 N at 1.49 Å
C ×2 at 0.7825 0.6366 0.0883; neighbours 3 H at 1.08 Å, 1 N at 1.48 Å
N ×2 at 0.1439 0.6778 0.8142; neighbours 1 H at 1.03 Å, 3 C at 1.48 Å
N ×2 at 0.5460 0.8283 0.4622; neighbours 1 H at 1.03 Å, 3 C at 1.48 Å
N ×2 at 0.8493 0.6753 0.1740; neighbours 1 H at 1.03 Å, 3 C at 1.48 Å
Cl ×2 at 0.1131 0.9892 0.5817; neighbours 1 Sb at 2.40 Å
Cl ×2 at 0.1215 0.8593 0.3666; neighbours 1 Sb at 2.41 Å
Cl ×2 at 0.1827 0.6225 0.5396; neighbours 1 Sb at 2.49 Å
Cl ×2 at 0.8475 0.5624 0.3786
Cl ×2 at 0.8846 0.7179 0.6878; neighbours 1 Sb at 2.82 Å
Cl ×2 at 0.8124 0.0208 0.4479; neighbours 1 Sb at 2.82 Å
Cl ×2 at 0.5704 0.9132 0.7601; neighbours 1 Sb at 2.44 Å
Cl ×2 at 0.5117 0.6732 0.9420; neighbours 1 Sb at 2.48 Å
Cl ×2 at 0.5719 0.5410 0.7334; neighbours 1 Sb at 2.41 Å
Volume 665.3 Å³ per formula unit, formation energy −514 kcal/mol

CH6Cl6N3Sb
Space group P2_1/c (No. 14), 68 atoms in the conventional cell
Cell: a = 12.596 Å, b = 7.989 Å, c = 11.442 Å, β = 105.31 °
Sb ×2 at 0.5000 0.5000 0.0000; neighbours 6 Cl at 2.36–2.38 Å
Sb ×2 at 0.0000 0.0000 0.0000; neighbours 6 Cl at 2.37 Å
H ×4 at 0.3551 0.7049 0.2592; neighbours 1 N at 1.01 Å
H ×4 at 0.2387 0.7467 0.1438; neighbours 1 N at 1.01 Å
H ×4 at 0.1039 0.3731 0.1819; neighbours 1 N at 1.01 Å
H ×4 at 0.0823 0.5768 0.1315; neighbours 1 N at 1.01 Å
H ×4 at 0.2680 0.3047 0.3226; neighbours 1 N at 1.01 Å
H ×4 at 0.3815 0.4300 0.3341; neighbours 1 N at 1.01 Å
C ×4 at 0.2383 0.5229 0.2274; neighbours 3 N at 1.32 Å
N ×4 at 0.1355 0.4847 0.1676; neighbours 2 H at 1.01 Å, 1 C at 1.33 Å
N ×4 at 0.2789 0.6716 0.2117; neighbours 2 H at 1.01 Å, 1 C at 1.32 Å
N ×4 at 0.2998 0.4126 0.3018; neighbours 2 H at 1.01 Å, 1 C at 1.33 Å
Cl ×4 at 0.5411 0.5000 0.2150; neighbours 1 Sb at 2.38 Å
Cl ×4 at 0.4500 0.7876 0.9987; neighbours 1 Sb at 2.38 Å
Cl ×4 at 0.6835 0.5777 0.0142; neighbours 1 Sb at 2.36 Å
Cl ×4 at 0.1430 0.0444 0.1784; neighbours 1 Sb at 2.37 Å
Cl ×4 at 0.1122 0.8034 0.9328; neighbours 1 Sb at 2.37 Å
Cl ×4 at 0.0686 0.2214 0.9027; neighbours 1 Sb at 2.37 Å
Volume 277.7 Å³ per formula unit, formation energy −231 kcal/mol

C4H16Cl5N2Sb
Space group Pnma (No. 62), 112 atoms in the conventional cell
Cell: a = 8.295 Å, b = 11.858 Å, c = 14.716 Å
Sb ×4 at 0.2942 0.2500 0.9041; neighbours 5 Cl at 2.40–2.88 Å
H ×8 at 0.4681 0.0899 0.1868; neighbours 1 C at 1.09 Å
H ×8 at 0.1211 0.6192 0.0682; neighbours 1 C at 1.09 Å
H ×8 at 0.3711 0.9070 0.1454; neighbours 1 N at 1.03 Å
H ×8 at 0.0948 0.9179 0.1843; neighbours 1 C at 1.09 Å
H ×8 at 0.6513 0.0023 0.9393; neighbours 1 N at 1.03 Å
H ×8 at 0.2716 0.1440 0.1653; neighbours 1 C at 1.09 Å
H ×8 at 0.0682 0.0217 0.0970; neighbours 1 C at 1.09 Å
H ×8 at 0.1979 0.5454 0.7558; neighbours 1 C at 1.09 Å
C ×8 at 0.6351 0.9474 0.3818; neighbours 3 H at 1.09 Å, 1 N at 1.48 Å
C ×8 at 0.6600 0.5713 0.8117; neighbours 3 H at 1.09 Å, 1 N at 1.48 Å
N ×8 at 0.1918 0.0228 0.6245; neighbours 2 H at 1.03 Å, 2 C at 1.48 Å
Cl ×4 at 0.4387 0.7500 0.2207; neighbours 1 Sb at 2.88 Å
Cl ×8 at 0.6967 0.5301 0.0888; neighbours 1 Sb at 2.61 Å
Cl ×4 at 0.5945 0.2500 0.4703; neighbours 1 Sb at 2.48 Å
Cl ×4 at 0.5099 0.2500 0.0126; neighbours 1 Sb at 2.40 Å
Volume 361.9 Å³ per formula unit, formation energy −297 kcal/mol

CH2Cl18N2Sb2Te3
Space group P2_1/c (No. 14), 112 atoms in the conventional cell
Cell: a = 15.125 Å, b = 12.379 Å, c = 15.675 Å, β = 109.38 °
Sb ×4 at 0.9121 0.4198 0.1343; neighbours 1 N at 2.06 Å, 5 Cl at 2.32–2.40 Å
Sb ×4 at 0.5737 0.7128 0.0732; neighbours 6 Cl at 2.33–2.40 Å
Te ×4 at 0.6906 0.5953 0.3956; neighbours 1 N at 1.98 Å, 3 Cl at 2.30–2.51 Å
Te ×4 at 0.7408 0.4002 0.2492; neighbours 2 N at 1.99–2.02 Å, 2 Cl at 2.31–2.88 Å
Te ×4 at 0.8646 0.6139 0.2844; neighbours 2 N at 1.98–2.03 Å, 1 Cl at 2.30 Å
H ×4 at 0.6735 0.0726 0.3393; neighbours 1 C at 1.08 Å
H ×4 at 0.6126 0.9766 0.2536; neighbours 1 C at 1.08 Å
C ×4 at 0.6615 0.0436 0.2711; neighbours 2 H at 1.08 Å, 2 Cl at 1.76–1.78 Å
N ×4 at 0.7584 0.5426 0.3153; neighbours 3 Te at 1.98–2.03 Å
N ×4 at 0.8436 0.4738 0.2196; neighbours 2 Te at 1.98 Å, 1 Sb at 2.06 Å
Cl ×4 at 0.7808 0.5083 0.5246; neighbours 1 Te at 2.30 Å
Cl ×4 at 0.8044 0.7413 0.4179; neighbours 1 Te at 2.44 Å
Cl ×4 at 0.6024 0.4240 0.3372; neighbours 2 Te at 2.51–2.88 Å
Cl ×4 at 0.8301 0.2973 0.3700; neighbours 1 Te at 2.31 Å
Cl ×4 at 0.9889 0.5606 0.4081; neighbours 1 Te at 2.30 Å
Cl ×4 at 0.7927 0.4878 0.0089; neighbours 1 Sb at 2.34 Å
Cl ×4 at 0.8235 0.2585 0.1316; neighbours 1 Sb at 2.40 Å
Cl ×4 at 0.0348 0.3526 0.2609; neighbours 1 Sb at 2.37 Å
Cl ×4 at 0.9836 0.5953 0.1664; neighbours 1 Sb at 2.40 Å
Cl ×4 at 0.9917 0.3581 0.0401; neighbours 1 Sb at 2.32 Å
Cl ×4 at 0.5720 0.6761 0.9248; neighbours 1 Sb at 2.36 Å
Cl ×4 at 0.5659 0.8995 0.0445; neighbours 1 Sb at 2.35 Å
Cl ×4 at 0.7410 0.7287 0.1170; neighbours 1 Sb at 2.40 Å
Cl ×4 at 0.5858 0.7462 0.2268; neighbours 1 Sb at 2.39 Å
Cl ×4 at 0.5898 0.5250 0.1060; neighbours 1 Sb at 2.38 Å
Cl ×4 at 0.4112 0.6980 0.0311; neighbours 1 Sb at 2.33 Å
Cl ×4 at 0.6109 0.1510 0.1952; neighbours 1 C at 1.78 Å
Cl ×4 at 0.7690 0.0010 0.2618; neighbours 1 C at 1.76 Å
Volume 692.1 Å³ per formula unit, formation energy −339 kcal/mol

C3H9Cl3N2Si
Space group P2_1/c (No. 14), 72 atoms in the conventional cell
Cell: a = 7.429 Å, b = 11.369 Å, c = 10.566 Å, β = 105.43 °
Si ×4 at 0.7186 0.3037 0.7464; neighbours 1 N at 1.67 Å, 3 Cl at 2.04 Å
H ×4 at 0.8415 0.4231 0.5367; neighbours 1 C at 1.09 Å
H ×4 at 0.0242 0.3241 0.5389; neighbours 1 C at 1.09 Å
H ×4 at 0.0681 0.4546 0.6361; neighbours 1 C at 1.09 Å
H ×4 at 0.0302 0.1071 0.6993; neighbours 1 C at 1.09 Å
H ×4 at 0.2191 0.1967 0.6822; neighbours 1 C at 1.10 Å
H ×4 at 0.2359 0.1206 0.8309; neighbours 1 C at 1.09 Å
H ×4 at 0.2797 0.3862 0.8187; neighbours 1 C at 1.10 Å
H ×4 at 0.1272 0.4149 0.9198; neighbours 1 C at 1.09 Å
H ×4 at 0.2915 0.2984 0.9588; neighbours 1 C at 1.09 Å
C ×4 at 0.9680 0.3843 0.5992; neighbours 3 H at 1.09 Å, 1 N at 1.45 Å
C ×4 at 0.1401 0.1670 0.7503; neighbours 3 H at 1.09 Å, 1 N at 1.46 Å
C ×4 at 0.1967 0.3461 0.8789; neighbours 3 H at 1.09 Å, 1 N at 1.46 Å
N ×4 at 0.9184 0.3234 0.7059; neighbours 1 N at 1.43 Å, 1 C at 1.45 Å, 1 Si at 1.67 Å
N ×4 at 0.0568 0.2642 0.8050; neighbours 1 N at 1.43 Å, 2 C at 1.46 Å
Cl ×4 at 0.7192 0.3737 0.9241; neighbours 1 Si at 2.04 Å
Cl ×4 at 0.6432 0.1322 0.7534; neighbours 1 Si at 2.04 Å
Cl ×4 at 0.5096 0.3843 0.6090; neighbours 1 Si at 2.04 Å
Volume 215.1 Å³ per formula unit, formation energy −161 kcal/mol

C4H6Cl10N2Si5
Space group Pbcn (No. 60), 108 atoms in the conventional cell
Cell: a = 12.912 Å, b = 13.011 Å, c = 12.486 Å
Si ×8 at 0.0335 0.3329 0.3987; neighbours 2 Cl at 2.05 Å, 2 Si at 2.35 Å
Si ×8 at 0.0207 0.1614 0.3415; neighbours 2 Cl at 2.05 Å, 2 Si at 2.35 Å
Si ×4 at 0.0000 0.4398 0.2500; neighbours 2 Cl at 2.05 Å, 2 Si at 2.36 Å
H ×8 at 0.6117 0.3385 0.2169; neighbours 1 C at 1.09 Å
H ×8 at 0.5938 0.2499 0.3245; neighbours 1 C at 1.09 Å
H ×8 at 0.6191 0.3823 0.3518; neighbours 1 C at 1.09 Å
C ×8 at 0.7457 0.2978 0.2977; neighbours 1 N at 1.15 Å, 1 C at 1.45 Å
C ×8 at 0.6352 0.3183 0.2981; neighbours 3 H at 1.09 Å, 1 C at 1.45 Å
N ×8 at 0.8339 0.2831 0.2950; neighbours 1 C at 1.15 Å
Cl ×8 at 0.8759 0.5336 0.2803; neighbours 1 Si at 2.05 Å
Cl ×8 at 0.1787 0.3588 0.4600; neighbours 1 Si at 2.05 Å
Cl ×8 at 0.9320 0.3610 0.5220; neighbours 1 Si at 2.06 Å
Cl ×8 at 0.9105 0.0840 0.4282; neighbours 1 Si at 2.05 Å
Cl ×8 at 0.1570 0.0845 0.3690; neighbours 1 Si at 2.05 Å
Volume 524.4 Å³ per formula unit, formation energy −404 kcal/mol